# G3N2O3 in Cm (No. 8): G = Ti, Zr and Hf (computed, from a machine-learned potential, ±0.03 eV/atom)

compound  a (Å)   b (Å)  c (Å)   β (°)  G–O distance (Å)  energy of formation (eV/atom)
Ti3N2O3   9.652   3.825  9.779   90.5   1.82              −2.470
Zr3N2O3   10.546  4.047  10.590  90.4   2.00              −2.854
Hf3N2O3   10.451  4.039  10.519  90.3   1.99              −2.937

# L3Zn3C in Fd-3m (No. 227): L = Ti, Zr and Hf (±5 kJ/mol per atom)

| compound | a (Å) | volume per formula unit (Å³) | L–C distance (Å) | energy of formation (kJ/mol) |
| --- | --- | --- | --- | --- |
| Ti3Zn3C | 11.523 | 95.6 | 2.15 | -312 |
| Zr3Zn3C | 12.176 | 112.8 | 2.29 | -371 |
| Hf3Zn3C | 12.054 | 109.5 | 2.27 | -362 |

# L4Co7Ge6 in Im-3m (No. 229): L = Ti, Zr and Hf (±1.2 kcal/mol per atom)

compound   a (Å)  L–Co distance (Å)  energy of formation (kcal/mol)
Ti4Co7Ge6  7.637  2.70               -211
Zr4Co7Ge6  7.850  2.78               -266
Hf4Co7Ge6  7.808  2.76               -258